# Crystal structures (computed, ±1.2 kcal/mol per atom)

### BaAuSn3
Space group I4mm (No. 107), 10 atoms in the conventional cell
Cell: a = 4.981 Å, c = 11.030 Å
Ba ×2 at 0.5000 0.5000 0.4987; neighbours 13 Sn at 3.69–4.42 Å, 5 Au at 3.86–3.93 Å, 4 Ba at 4.98 Å
Sn ×2 at 0.0000 0.0000 0.3997; neighbours 1 Au at 2.68 Å, 4 Sn at 2.99 Å, 5 Ba at 3.69–4.42 Å
Sn ×4 at 0.5000 0.0000 0.2505; neighbours 2 Au at 2.76 Å, 2 Sn at 2.99 Å, 4 Ba at 3.70–3.73 Å
Au ×2 at 0.5000 0.5000 0.1427; neighbours 5 Sn at 2.68–2.76 Å, 5 Ba at 3.86–3.93 Å
Volume 136.8 Å³ per formula unit, formation energy -67 kcal/mol

### Tl2Cr2O7
Space group P-1 (No. 2), 22 atoms in the conventional cell
Cell: a = 7.237 Å, b = 7.343 Å, c = 7.623 Å, α = 110.25 °, β = 90.79 °, γ = 107.69 °
Tl ×2 at 0.3077 0.5842 0.7472; neighbours 7 O at 2.73–2.90 Å
Tl ×2 at 0.8836 0.9843 0.7433; neighbours 7 O at 2.77–3.04 Å
Cr ×2 at 0.8010 0.4761 0.7497; neighbours 4 O at 1.62–1.78 Å
Cr ×2 at 0.4182 0.1135 0.7736; neighbours 4 O at 1.62–1.79 Å
O ×2 at 0.4786 0.9163 0.6505; neighbours 1 Cr at 1.62 Å, 2 Tl at 2.73–2.85 Å
O ×2 at 0.3234 0.0733 0.9534; neighbours 1 Cr at 1.62 Å, 1 Tl at 2.86 Å
O ×2 at 0.9083 0.3331 0.6060; neighbours 1 Cr at 1.62 Å, 2 Tl at 2.87–3.04 Å
O ×2 at 0.6340 0.3352 0.8641; neighbours 2 Cr at 1.78 Å, 1 Tl at 2.81 Å
O ×2 at 0.3151 0.4322 0.3655; neighbours 1 Cr at 1.63 Å, 3 Tl at 2.74–2.90 Å
O ×2 at 0.7398 0.8475 0.3513; neighbours 1 Cr at 1.63 Å, 3 Tl at 2.85–2.90 Å
O ×2 at 0.0325 0.3336 0.0923; neighbours 1 Cr at 1.62 Å, 2 Tl at 2.89 Å
Volume 179.5 Å³ per formula unit, formation energy -377 kcal/mol

### AuNCl4
Space group P-1 (No. 2), 12 atoms in the conventional cell
Cell: a = 6.228 Å, b = 7.404 Å, c = 8.069 Å, α = 109.84 °, β = 92.04 °, γ = 112.97 °
Au ×1 at 0.5000 0.0000 0.5000; neighbours 4 Cl at 2.27 Å
Au ×1 at 0.5000 0.5000 0.5000; neighbours 4 Cl at 2.28–2.31 Å
N ×2 at 0.0979 0.7738 0.1515; neighbours 1 Cl at 1.61 Å
Cl ×2 at 0.3014 0.2103 0.5739; neighbours 2 Au at 2.29–2.31 Å
Cl ×2 at 0.2083 0.7704 0.5870; neighbours 1 Au at 2.27 Å
Cl ×2 at 0.7192 0.2504 0.9804; neighbours 1 N at 1.61 Å
Cl ×2 at 0.2958 0.3143 0.2109; neighbours 1 Au at 2.28 Å
Volume 158.1 Å³ per formula unit, formation energy 50 kcal/mol

### BaCuO3
Space group Pm-3m (No. 221), 5 atoms in the conventional cell
Cell: a = 3.952 Å
Ba ×1 at 0.5000 0.5000 0.5000; neighbours 12 O at 2.79 Å
Cu ×1 at 0.0000 0.0000 0.0000; neighbours 6 O at 1.98 Å
O ×3 at 0.5000 0.0000 0.0000; neighbours 2 Cu at 1.98 Å, 4 Ba at 2.79 Å
Volume 61.7 Å³ per formula unit, formation energy -163 kcal/mol

### Nd5WTe7Cl3O23
Space group C2 (No. 5), 156 atoms in the conventional cell
Cell: a = 7.608 Å, b = 18.097 Å, c = 18.093 Å, β = 96.85 °
Nd ×2 at 0.0000 0.2421 0.0000; neighbours 8 O at 2.33–2.63 Å, 1 Cl at 3.75 Å
Nd ×2 at 0.5000 0.2565 0.0000; neighbours 8 O at 2.35–2.62 Å
Nd ×4 at 0.6333 0.1108 0.6380; neighbours 7 O at 2.35–2.52 Å, 2 Cl at 3.01–3.77 Å
Nd ×4 at 0.1340 0.3889 0.6383; neighbours 7 O at 2.35–2.52 Å, 2 Cl at 3.02–3.75 Å
Nd ×4 at 0.9387 0.2420 0.7622; neighbours 11 O at 2.37–3.13 Å
Nd ×4 at 0.4400 0.2561 0.7625; neighbours 11 O at 2.37–3.23 Å
Te ×4 at 0.1305 0.1689 0.6101; neighbours 3 O at 1.86–1.89 Å
Te ×4 at 0.6294 0.3315 0.6111; neighbours 3 O at 1.86–1.89 Å
Te ×4 at 0.2835 0.1201 0.8862; neighbours 3 O at 1.86–1.94 Å
Te ×4 at 0.7851 0.3798 0.8851; neighbours 3 O at 1.86–1.94 Å
Te ×4 at 0.9992 0.0004 0.7386; neighbours 3 O at 1.87–1.89 Å
Te ×4 at 0.7452 0.1056 0.8596; neighbours 4 O at 1.86–2.15 Å
Te ×4 at 0.2420 0.3940 0.8590; neighbours 4 O at 1.85–2.13 Å
W ×4 at 0.7658 0.4994 0.5220; neighbours 5 O at 1.74–2.72 Å
Cl ×2 at 0.5000 0.1967 0.5000; neighbours 2 Nd at 3.01 Å
Cl ×2 at 0.0000 0.3032 0.5000; neighbours 2 Nd at 3.02 Å
Cl ×4 at 0.9393 0.4986 0.7842; neighbours 2 Nd at 3.75–3.77 Å
Cl ×2 at 0.0000 0.4975 0.0000
Cl ×2 at 0.0000 0.0349 0.0000; neighbours 1 Nd at 3.75 Å
O ×4 at 0.9574 0.1393 0.6702; neighbours 1 Te at 1.88 Å, 2 Nd at 2.51 Å
O ×4 at 0.4589 0.3618 0.6724; neighbours 1 Te at 1.88 Å, 2 Nd at 2.52 Å
O ×4 at 0.6708 0.1523 0.7673; neighbours 1 Te at 1.90 Å, 3 Nd at 2.44–2.62 Å
O ×4 at 0.1722 0.3473 0.7672; neighbours 1 Te at 1.88 Å, 3 Nd at 2.43–2.63 Å
O ×4 at 0.2468 0.1804 0.9662; neighbours 1 Te at 1.86 Å, 2 Nd at 2.33–2.39 Å
O ×4 at 0.7452 0.3230 0.9673; neighbours 1 Te at 1.86 Å, 2 Nd at 2.35–2.44 Å
O ×4 at 0.9886 0.4994 0.5754; neighbours 2 W at 1.85–2.72 Å, 2 Nd at 2.49 Å
O ×4 at 0.1568 0.2586 0.6634; neighbours 1 Te at 1.89 Å, 3 Nd at 2.40–2.63 Å
O ×4 at 0.6524 0.2410 0.6634; neighbours 1 Te at 1.89 Å, 3 Nd at 2.40–2.65 Å
O ×4 at 0.6158 0.4989 0.5877; neighbours 1 W at 1.74 Å
O ×4 at 0.5185 0.1633 0.8908; neighbours 2 Te at 1.94–2.15 Å, 2 Nd at 2.62–2.87 Å
O ×4 at 0.0184 0.3356 0.8898; neighbours 2 Te at 1.94–2.13 Å, 2 Nd at 2.63–2.87 Å
O ×4 at 0.2127 0.1877 0.8098; neighbours 1 Te at 1.88 Å, 2 Nd at 2.37 Å
O ×4 at 0.7120 0.3122 0.8092; neighbours 1 Te at 1.87 Å, 2 Nd at 2.37 Å
O ×4 at 0.7205 0.4182 0.4682; neighbours 1 W at 1.77 Å, 1 Nd at 2.39 Å
O ×4 at 0.2208 0.0810 0.4687; neighbours 1 W at 1.77 Å, 1 Nd at 2.40 Å
O ×4 at 0.3420 0.1358 0.6612; neighbours 1 Te at 1.86 Å, 2 Nd at 2.35–2.89 Å
O ×4 at 0.8437 0.3621 0.6618; neighbours 1 Te at 1.86 Å, 2 Nd at 2.35–2.87 Å
O ×4 at 0.9669 0.0755 0.8085; neighbours 2 Te at 1.89–2.09 Å, 1 Nd at 3.13 Å
O ×4 at 0.4654 0.4281 0.8109; neighbours 2 Te at 1.89–2.09 Å, 1 Nd at 3.23 Å
O ×4 at 0.8864 0.1870 0.8868; neighbours 1 Te at 1.86 Å, 2 Nd at 2.35–2.54 Å
O ×4 at 0.3898 0.3150 0.8878; neighbours 1 Te at 1.85 Å, 2 Nd at 2.35–2.57 Å
O ×4 at 0.7680 0.0001 0.6905; neighbours 1 Te at 1.87 Å, 2 Nd at 2.39 Å
Volume 618.3 Å³ per formula unit, formation energy -1996 kcal/mol

### LiPbN
Space group P-6m2 (No. 187), 3 atoms in the conventional cell
Cell: a = 3.576 Å, c = 4.440 Å
Li ×1 at 0.6667 0.3333 0.5000; neighbours 3 N at 2.06 Å
Pb ×1 at 0.3333 0.6667 0.0000; neighbours 2 N at 2.22 Å
N ×1 at 0.3333 0.6667 0.5000; neighbours 3 Li at 2.06 Å, 2 Pb at 2.22 Å
Volume 49.2 Å³ per formula unit, formation energy 27 kcal/mol